# Crystal structures (calculated, machine-learned potential, ±0.05 eV per atom)

### Ce7Ir3
Space group P6_3mc (No. 186), 20 atoms in the conventional cell
Cell: a = 9.981 Å, c = 6.232 Å
Ce ×2 at 0.6667 0.3333 0.5310; neighbours 3 Ir at 2.90 Å, 12 Ce at 3.53–3.91 Å
Ce ×6 at 0.8738 0.7476 0.7585; neighbours 4 Ir at 2.88–3.53 Å, 11 Ce at 3.61–3.85 Å
Ce ×6 at 0.4624 0.9249 0.5459; neighbours 4 Ir at 2.86–3.50 Å, 11 Ce at 3.38–3.91 Å
Ir ×6 at 0.1877 0.3755 0.7989; neighbours 9 Ce at 2.86–3.53 Å
Volume 268.8 Å³ per formula unit, formation energy -5.36 eV per formula unit

---

### K2HgPtH4C6N6O2
Space group P2_1/c (No. 14), 44 atoms in the conventional cell
Cell: a = 9.965 Å, b = 6.734 Å, c = 11.192 Å, β = 113.50 °
K ×4 at 0.9402 0.7386 0.3664; neighbours 2 O at 2.70 Å, 6 N at 2.82–3.61 Å
Hg ×2 at 0.5000 0.5000 0.0000; neighbours 2 C at 2.03 Å, 2 N at 2.81 Å
H ×4 at 0.7772 0.3776 0.3560; neighbours 1 O at 0.97 Å
H ×4 at 0.8851 0.2435 0.3300; neighbours 1 O at 0.97 Å
Pt ×2 at 0.5000 0.0000 0.0000; neighbours 4 C at 1.98 Å
C ×4 at 0.7089 0.0312 0.1177; neighbours 1 N at 1.16 Å, 1 Pt at 1.98 Å
C ×4 at 0.4412 0.0450 0.1477; neighbours 1 N at 1.17 Å, 1 Pt at 1.99 Å
C ×4 at 0.7119 0.5293 0.0237; neighbours 1 N at 1.16 Å, 1 Hg at 2.03 Å
N ×4 at 0.8315 0.0525 0.1863; neighbours 1 C at 1.16 Å, 2 K at 2.82–2.86 Å
N ×4 at 0.4016 0.0718 0.2314; neighbours 1 C at 1.17 Å, 1 Hg at 2.81 Å, 1 K at 3.33 Å
N ×4 at 0.8334 0.5502 0.0398; neighbours 1 C at 1.16 Å, 3 K at 2.93–3.61 Å
O ×4 at 0.8806 0.3507 0.3858; neighbours 2 H at 0.97 Å, 2 K at 2.70 Å
Volume 344.4 Å³ per formula unit, formation energy -6.46 eV per formula unit

---

### Pm2PtAu
Space group Fm-3m (No. 225), 16 atoms in the conventional cell
Cell: a = 7.146 Å
Pm ×8 at 0.7500 0.2500 0.7500; neighbours 4 Pt at 3.09 Å, 4 Au at 3.09 Å, 6 Pm at 3.57 Å
Pt ×4 at 0.0000 0.0000 0.0000; neighbours 8 Pm at 3.09 Å
Au ×4 at 0.5000 0.5000 0.5000; neighbours 8 Pm at 3.09 Å
Volume 91.2 Å³ per formula unit, formation energy -3.65 eV per formula unit

---

### Li2CuCr3O8
Space group P4_1 (No. 76), 56 atoms in the conventional cell
Cell: a = 8.258 Å, c = 8.091 Å
Li ×4 at 0.5033 0.2493 0.9991; neighbours 4 O at 1.95–1.98 Å
Li ×4 at 0.7518 0.9921 0.7519; neighbours 4 O at 1.92–1.99 Å
Cr ×4 at 0.6276 0.1287 0.3730; neighbours 6 O at 1.83–1.97 Å
Cr ×4 at 0.8805 0.1276 0.1203; neighbours 6 O at 1.76–1.96 Å
Cr ×4 at 0.6262 0.6227 0.8715; neighbours 6 O at 1.82–2.01 Å
Cu ×4 at 0.3769 0.1236 0.6270; neighbours 6 O at 1.95–2.35 Å
O ×4 at 0.6590 0.1576 0.6041; neighbours 2 Cr at 1.82–1.90 Å, 1 Li at 1.97 Å, 1 Cu at 2.35 Å
O ×4 at 0.4060 0.1367 0.3832; neighbours 2 Cr at 1.83–2.01 Å, 1 Li at 1.99 Å, 1 Cu at 1.99 Å
O ×4 at 0.1165 0.1384 0.1093; neighbours 1 Li at 1.92 Å, 3 Cr at 1.94 Å
O ×4 at 0.6448 0.1118 0.1389; neighbours 2 Cr at 1.90–1.96 Å, 1 Cu at 1.95 Å, 1 Li at 1.98 Å
O ×4 at 0.8930 0.1004 0.9045; neighbours 2 Cr at 1.76–1.96 Å, 1 Li at 1.92 Å, 1 Cu at 2.30 Å
O ×4 at 0.3549 0.1086 0.8727; neighbours 2 Cr at 1.88–1.97 Å, 1 Li at 1.97 Å, 1 Cu at 2.00 Å
O ×4 at 0.3919 0.6348 0.8800; neighbours 3 Cr at 1.94–1.96 Å, 1 Li at 1.95 Å
O ×4 at 0.6026 0.6366 0.1128; neighbours 2 Cr at 1.86–1.97 Å, 1 Li at 1.98 Å, 1 Cu at 1.99 Å
Volume 137.9 Å³ per formula unit, formation energy -26.81 eV per formula unit

---

### Sr2CdAs2
Space group Cmc2_1 (No. 36), 20 atoms in the conventional cell
Cell: a = 4.430 Å, b = 16.825 Å, c = 7.567 Å
Sr ×4 at 0.5000 0.9657 0.7649; neighbours 5 As at 3.04–3.17 Å, 4 Cd at 3.33–3.56 Å, 6 Sr at 3.84–4.43 Å
Sr ×4 at 0.5000 0.7972 0.1063; neighbours 5 As at 3.10–3.25 Å, 3 Cd at 3.67–3.72 Å, 8 Sr at 3.84–4.66 Å
Cd ×4 at 0.0000 0.9044 0.4220; neighbours 4 As at 2.68–2.86 Å, 7 Sr at 3.33–3.72 Å
As ×4 at 0.0000 0.9369 0.0585; neighbours 2 Cd at 2.80–2.86 Å, 6 Sr at 3.17–3.25 Å
As ×4 at 0.5000 0.8246 0.5140; neighbours 2 Cd at 2.68 Å, 4 Sr at 3.04–3.12 Å
Volume 141.0 Å³ per formula unit, formation energy -5.51 eV per formula unit

---

### NaMg6BO7
Space group Cm (No. 8), 30 atoms in the conventional cell
Cell: a = 5.984 Å, b = 6.050 Å, c = 8.565 Å, β = 91.54 °
Na ×2 at 0.0167 0.0000 0.0065; neighbours 6 O at 2.13–2.26 Å
Mg ×2 at 0.9965 0.0000 0.5042; neighbours 6 O at 2.05–2.13 Å
Mg ×2 at 0.4967 0.0000 0.4847; neighbours 4 O at 2.14 Å
Mg ×4 at 0.7386 0.7544 0.2459; neighbours 4 O at 2.12–2.30 Å
Mg ×4 at 0.2580 0.2412 0.7517; neighbours 6 O at 2.03–2.21 Å
B ×2 at 0.6153 0.0000 0.9431; neighbours 3 O at 1.35–1.46 Å
O ×2 at 0.9896 0.0000 0.2652; neighbours 5 Mg at 2.05–2.15 Å, 1 Na at 2.23 Å
O ×2 at 0.0034 0.0000 0.7441; neighbours 5 Mg at 2.05–2.15 Å, 1 Na at 2.25 Å
O ×2 at 0.5035 0.0000 0.7901; neighbours 1 B at 1.46 Å, 4 Mg at 2.09–2.21 Å
O ×4 at 0.6948 0.8031 0.9940; neighbours 1 B at 1.35 Å, 2 Na at 2.13–2.26 Å, 2 Mg at 2.15–2.19 Å
O ×4 at 0.7478 0.7491 0.5144; neighbours 6 Mg at 2.03–2.30 Å
Volume 155.0 Å³ per formula unit, formation energy -38.42 eV per formula unit

---

### Ce4Rh12Si
Space group Im-3m (No. 229), 34 atoms in the conventional cell
Cell: a = 8.197 Å
Ce ×8 at 0.2500 0.2500 0.7500; neighbours 12 Rh at 2.90 Å, 2 Si at 3.55 Å, 6 Ce at 4.10 Å
Si ×2 at 0.0000 0.0000 0.0000; neighbours 6 Rh at 2.28 Å, 8 Ce at 3.55 Å
Rh ×12 at 0.5000 0.0000 0.7500; neighbours 8 Rh at 2.74–2.90 Å, 4 Ce at 2.90 Å
Rh ×12 at 0.0000 0.0000 0.7216; neighbours 1 Si at 2.28 Å, 8 Rh at 2.74–3.23 Å, 4 Ce at 2.91 Å
Volume 275.4 Å³ per formula unit, formation energy -12.18 eV per formula unit

---

### Na12Mg2Ta4Si9O36
Space group P3c1 (No. 158), 126 atoms in the conventional cell
Cell: a = 8.999 Å, c = 21.753 Å
Na ×6 at 0.9663 0.6838 0.2404; neighbours 7 O at 2.33–2.90 Å
Na ×6 at 0.6653 0.0118 0.6047; neighbours 6 O at 2.36–2.97 Å
Na ×6 at 0.2952 0.3484 0.9095; neighbours 6 O at 2.26–2.73 Å
Na ×2 at 0.3333 0.6667 0.4973; neighbours 6 O at 2.33–2.52 Å
Na ×2 at 0.0000 0.0000 0.8226; neighbours 6 O at 2.36–2.54 Å
Na ×2 at 0.6667 0.3333 0.1663; neighbours 6 O at 2.40–2.53 Å
Mg ×2 at 0.3333 0.6667 0.3567; neighbours 6 O at 1.98–2.21 Å
Mg ×2 at 0.0000 0.0000 0.6849; neighbours 6 O at 2.06–2.09 Å
Ta ×2 at 0.3333 0.6667 0.6483; neighbours 6 O at 1.91–2.05 Å
Ta ×2 at 0.0000 0.0000 0.9764; neighbours 6 O at 1.95–2.01 Å
Ta ×2 at 0.6667 0.3333 0.0190; neighbours 6 O at 1.90–2.03 Å
Ta ×2 at 0.6667 0.3333 0.3098; neighbours 6 O at 1.94–2.01 Å
Si ×6 at 0.6236 0.6658 0.2551; neighbours 4 O at 1.57–1.69 Å
Si ×6 at 0.2950 0.9977 0.5825; neighbours 4 O at 1.58–1.66 Å
Si ×6 at 0.9559 0.3265 0.9161; neighbours 4 O at 1.58–1.64 Å
O ×6 at 0.5342 0.6768 0.3155; neighbours 1 Si at 1.57 Å, 1 Mg at 1.98 Å, 1 Na at 2.26 Å
O ×6 at 0.1358 0.6312 0.6935; neighbours 1 Si at 1.69 Å, 1 Ta at 1.91 Å, 2 Na at 2.41–2.90 Å
O ×6 at 0.2208 0.0486 0.6394; neighbours 1 Si at 1.58 Å, 1 Mg at 2.06 Å, 2 Na at 2.36–2.39 Å
O ×6 at 0.8044 0.9830 0.0210; neighbours 1 Si at 1.66 Å, 1 Ta at 1.95 Å, 1 Na at 2.73 Å
O ×6 at 0.8302 0.3035 0.9740; neighbours 1 Si at 1.64 Å, 1 Ta at 1.90 Å
O ×6 at 0.4707 0.3085 0.3558; neighbours 1 Si at 1.64 Å, 1 Ta at 1.94 Å, 1 Na at 2.82 Å
O ×6 at 0.3630 0.4970 0.4228; neighbours 1 Si at 1.58 Å, 1 Mg at 2.21 Å, 3 Na at 2.33–2.43 Å
O ×6 at 0.2879 0.8137 0.5879; neighbours 1 Si at 1.63 Å, 1 Ta at 2.05 Å, 3 Na at 2.37–2.97 Å
O ×6 at 0.0242 0.8309 0.7447; neighbours 1 Si at 1.59 Å, 1 Mg at 2.09 Å, 3 Na at 2.33–2.39 Å
O ×6 at 0.9752 0.1555 0.9158; neighbours 1 Si at 1.63 Å, 1 Ta at 2.01 Å, 3 Na at 2.52–2.56 Å
O ×6 at 0.6483 0.1469 0.0766; neighbours 1 Si at 1.65 Å, 1 Ta at 2.03 Å, 3 Na at 2.43–2.72 Å
O ×6 at 0.6404 0.4901 0.2509; neighbours 1 Si at 1.66 Å, 1 Ta at 2.01 Å, 3 Na at 2.40–2.57 Å
Volume 762.8 Å³ per formula unit, formation energy -181.15 eV per formula unit